## Crystal structures (computed, ±0.05 eV/atom)

### Ta2TcFe
Space group Fm-3m (No. 225), 16 atoms in the conventional cell
Cell: a = 6.233 Å
Ta ×8 at 0.2500 0.2500 0.2500
Fe ×4 at 0.5000 0.0000 0.5000
Tc ×4 at 0.5000 0.0000 0.0000
Volume 60.5 Å³ per formula unit, formation energy -0.298 eV/atom
Same arrangement of atoms: BeMoRu2, IrPtZn2, Mg2RhZn, LuScPd2

### Mn2AlO4
Space group C2/c (No. 15), 28 atoms in the conventional cell
Cell: a = 6.986 Å, b = 9.990 Å, c = 5.143 Å, β = 131.16 °
Mn ×4 at 0.7500 0.2500 0.0000
Mn ×4 at 0.0000 0.5000 0.5000
Al ×4 at 0.5000 0.5764 0.7500
O ×8 at 0.2873 0.1528 0.8438
O ×8 at 0.6770 0.4154 0.7371
Volume 67.5 Å³ per formula unit, formation energy -2.227 eV/atom

### Tl3NbS4
Space group I-43m (No. 217), 16 atoms in the conventional cell
Cell: a = 7.582 Å
Nb ×2 at 0.5000 0.5000 0.5000
Tl ×6 at 0.0000 0.0000 0.5000
S ×8 at 0.1736 0.1736 0.1736
Volume 217.9 Å³ per formula unit, formation energy -0.653 eV/atom
Same arrangement of atoms: In3VS4, In3VSe4, Tl3VS4, Tl3TaSe4

### Fe2WO6
Space group Pbcn (No. 60), 36 atoms in the conventional cell
Cell: a = 4.543 Å, b = 16.664 Å, c = 4.946 Å
Fe ×4 at 0.5000 0.4444 0.7500
Fe ×4 at 0.0000 0.2750 0.7500
W ×4 at 0.5000 0.1139 0.7500
O ×8 at 0.2253 0.7025 0.9180
O ×8 at 0.2274 0.6262 0.4304
O ×8 at 0.2626 0.4593 0.4052
Volume 93.6 Å³ per formula unit, formation energy -1.924 eV/atom


## Crystal structures (±0.05 eV per atom)

Mg5Ti
Space group Cm (No. 8), 12 atoms in the conventional cell
Cell: a = 11.650 Å, b = 3.035 Å, c = 7.507 Å, β = 104.42 °
Mg ×2 at 0.4959 0.5000 0.0067; neighbours 10 Mg at 3.03–3.23 Å, 2 Ti at 3.05 Å
Mg ×2 at 0.1659 0.5000 0.3261; neighbours 9 Mg at 3.03–3.15 Å, 3 Ti at 3.12 Å
Mg ×2 at 0.0556 0.0000 0.6109; neighbours 10 Mg at 3.03–3.22 Å, 2 Ti at 3.12 Å
Mg ×2 at 0.3321 0.0000 0.6542; neighbours 11 Mg at 3.03–3.23 Å, 1 Ti at 3.04 Å
Mg ×2 at 0.2274 0.5000 0.9536; neighbours 10 Mg at 3.03–3.22 Å, 2 Ti at 3.11 Å
Ti ×2 at 0.3914 0.0000 0.2817; neighbours 2 Ti at 3.03 Å, 10 Mg at 3.04–3.13 Å
Volume 128.5 Å³ per formula unit, formation energy 0.64 eV per formula unit

LiNdSe2
Space group P4/mmm (No. 123), 4 atoms in the conventional cell
Cell: a = 4.155 Å, c = 5.647 Å
Li ×1 at 0.5000 0.5000 0.0000; neighbours 6 Se at 2.82–2.94 Å
Nd ×1 at 0.0000 0.0000 0.5000; neighbours 6 Se at 2.82–2.94 Å
Se ×1 at 0.5000 0.5000 0.5000; neighbours 2 Li at 2.82 Å, 4 Nd at 2.94 Å
Se ×1 at 0.0000 0.0000 0.0000; neighbours 2 Nd at 2.82 Å, 4 Li at 2.94 Å
Volume 97.5 Å³ per formula unit, formation energy −7.41 eV per formula unit

Tc2P3
Space group P-1 (No. 2), 20 atoms in the conventional cell
Cell: a = 6.286 Å, b = 6.302 Å, c = 7.649 Å, α = 95.79 °, β = 101.79 °, γ = 104.43 °
Tc ×2 at 0.9024 0.4154 0.1446; neighbours 6 P at 2.32–2.71 Å, 5 Tc at 2.91–3.29 Å
Tc ×2 at 0.3777 0.4178 0.1388; neighbours 6 P at 2.29–2.66 Å, 5 Tc at 2.95–3.29 Å
Tc ×2 at 0.5351 0.8618 0.3621; neighbours 6 P at 2.33–2.42 Å, 5 Tc at 2.77–3.41 Å
Tc ×2 at 0.0809 0.8693 0.3698; neighbours 6 P at 2.33–2.44 Å, 5 Tc at 2.85–3.41 Å
P ×2 at 0.7369 0.5806 0.3625; neighbours 1 P at 2.22 Å, 4 Tc at 2.42–2.45 Å
P ×2 at 0.2345 0.5604 0.3822; neighbours 1 P at 2.22 Å, 4 Tc at 2.36–2.42 Å
P ×2 at 0.8604 0.1314 0.3166; neighbours 4 Tc at 2.32–2.42 Å
P ×2 at 0.3708 0.1516 0.3212; neighbours 4 Tc at 2.29–2.39 Å
P ×2 at 0.5377 0.1837 0.9632; neighbours 1 P at 2.39 Å, 4 Tc at 2.41–2.66 Å
P ×2 at 0.0325 0.1773 0.9565; neighbours 1 P at 2.36 Å, 4 Tc at 2.38–2.71 Å
Volume 70.9 Å³ per formula unit, formation energy −2.92 eV per formula unit

HgF3
Space group R-3m (No. 166), 12 atoms in the conventional cell
Cell: a = 4.701 Å, c = 8.325 Å
Hg ×3 at 0.6667 0.3333 0.3333; neighbours 2 F at 2.01 Å
F ×6 at 0.6667 0.3333 0.0915; neighbours 1 Hg at 2.01 Å
F ×3 at 0.6667 0.3333 0.8333
Volume 53.1 Å³ per formula unit, formation energy −3.45 eV per formula unit

YIn3
Space group Pm-3m (No. 221), 4 atoms in the conventional cell
Cell: a = 4.561 Å
Y ×1 at 0.5000 0.5000 0.5000; neighbours 12 In at 3.23 Å, 6 Y at 4.56 Å
In ×3 at 0.5000 0.0000 0.0000; neighbours 4 Y at 3.23 Å, 8 In at 3.23 Å
Volume 94.9 Å³ per formula unit, formation energy −2.09 eV per formula unit

Ba2MgIn
Space group Fm-3m (No. 225), 16 atoms in the conventional cell
Cell: a = 8.481 Å
Ba ×8 at 0.2500 0.2500 0.7500; neighbours 4 In at 3.67 Å, 4 Mg at 3.67 Å, 6 Ba at 4.24 Å
Mg ×4 at 0.0000 0.5000 0.5000; neighbours 8 Ba at 3.67 Å
In ×4 at 0.0000 0.0000 0.5000; neighbours 8 Ba at 3.67 Å
Volume 152.5 Å³ per formula unit, formation energy −1.16 eV per formula unit

Sr2MgNiIrO6
Space group C2/m (No. 12), 22 atoms in the conventional cell
Cell: a = 10.767 Å, b = 5.283 Å, c = 5.109 Å, β = 107.98 °
Sr ×4 at 0.7047 0.5000 0.6976; neighbours 10 O at 2.47–3.37 Å
Mg ×2 at 0.0000 0.5000 0.0000; neighbours 6 O at 1.96–2.21 Å
Ni ×2 at 0.5000 0.5000 0.0000; neighbours 4 O at 1.93 Å
Ir ×2 at 0.5000 0.0000 0.5000; neighbours 6 O at 1.96–2.07 Å
O ×8 at 0.5766 0.2540 0.2828; neighbours 1 Ni at 1.93 Å, 1 Mg at 1.96 Å, 1 Ir at 2.07 Å, 3 Sr at 2.51–3.33 Å
O ×4 at 0.8400 0.5000 0.1850; neighbours 1 Ir at 1.96 Å, 1 Mg at 2.21 Å, 4 Sr at 2.47–3.37 Å
Volume 138.2 Å³ per formula unit, formation energy −22.47 eV per formula unit

Tm2RuZn
Space group Fm-3m (No. 225), 16 atoms in the conventional cell
Cell: a = 6.806 Å
Tm ×8 at 0.2500 0.2500 0.2500; neighbours 4 Ru at 2.95 Å, 4 Zn at 2.95 Å, 6 Tm at 3.40 Å
Zn ×4 at 0.0000 0.0000 0.0000; neighbours 8 Tm at 2.95 Å
Ru ×4 at 0.0000 0.5000 0.0000; neighbours 8 Tm at 2.95 Å
Volume 78.8 Å³ per formula unit, formation energy −1.57 eV per formula unit